# CaTm2O4 polymorphs (calculated, ±7 meV/atom)

A) Fd-3m, 106.7 Å³ per formula unit, relative energy 1 meV/atom
   Ca: 4 O at 2.28 Å
   Tm: 6 O at 2.25 Å
   O: 3 Tm at 2.25 Å, 1 Ca at 2.28 Å

B) Cmcm, 94.9 Å³ per formula unit, relative energy 11 meV/atom
   Ca: 8 O at 2.29–2.95 Å
   Tm: 6 O at 2.16–2.31 Å
   O: 4 Tm at 2.31 Å, 2 Ca at 2.95 Å
   O: 2 Tm at 2.16 Å, 2 Ca at 2.29 Å
   O: 3 Tm at 2.23–2.28 Å, 2 Ca at 2.55 Å

C) Pnma, 93.3 Å³ per formula unit, relative energy 0 meV/atom
   Ca: 8 O at 2.49–2.92 Å
   Tm: 6 O at 2.15–2.31 Å
   Tm: 7 O at 2.19–3.16 Å
   O: 3 Tm at 2.15–2.19 Å, 2 Ca at 2.54–2.92 Å
   O: 3 Tm at 2.24–2.28 Å, 2 Ca at 2.51 Å
   O: 4 Tm at 2.29–3.16 Å, 2 Ca at 2.49 Å
   O: 3 Tm at 2.20–2.27 Å, 2 Ca at 2.57 Å

# CaTmMn2O6 polymorphs (±6 kJ/mol)

A) Pmc2_1, 105.7 Å³ per formula unit, relative energy 0.0 kJ/mol
   Ca: 9 O at 2.30–2.99 Å
   Tm: 9 O at 2.24–3.09 Å
   Mn: 6 O at 1.90–1.98 Å
   O: 2 Mn at 1.94 Å, 3 Tm at 2.24–3.09 Å
   O: 2 Mn at 1.90 Å, 3 Ca at 2.30–2.99 Å
   O: 2 Mn at 1.97 Å, 2 Tm at 2.28–2.41 Å, 1 Ca at 2.68 Å
   O: 2 Mn at 1.92–1.94 Å, 2 Ca at 2.31–2.62 Å, 1 Tm at 2.48 Å
B) Pmn2_1, 105.5 Å³ per formula unit, relative energy 0.1 kJ/mol
   Ca: 9 O at 2.29–3.01 Å
   Tm: 9 O at 2.22–3.10 Å
   Mn: 6 O at 1.91–1.96 Å
   O: 2 Mn at 1.93 Å, 2 Tm at 2.22–3.10 Å, 1 Ca at 2.38 Å
   O: 2 Mn at 1.91 Å, 1 Tm at 2.26 Å, 2 Ca at 2.29–3.01 Å
   O: 2 Mn at 1.95–1.96 Å, 1 Ca at 2.33 Å, 2 Tm at 2.42–2.60 Å
   O: 2 Mn at 1.95 Å, 1 Tm at 2.26 Å, 2 Ca at 2.54–2.59 Å

# Relaxed crystal structure (±5 kJ/mol per atom)

TmCd2
Space group P6/mmm (No. 191), 3 atoms in the conventional cell
Cell: a = 4.857 Å, c = 3.395 Å
Tm ×1 at 0.0000 0.0000 0.0000; neighbours 12 Cd at 3.28 Å, 2 Tm at 3.39 Å
Cd ×2 at 0.3333 0.6667 0.5000; neighbours 5 Cd at 2.80–3.39 Å, 6 Tm at 3.28 Å
Volume 69.4 Å³ per formula unit, formation energy -100 kJ/mol

# Relaxed crystal structures

### TmCd3
Space group Cmcm (No. 63), 16 atoms in the conventional cell
Cell: a = 6.906 Å, b = 10.714 Å, c = 4.813 Å
Tm ×4 at 0.5000 0.8621 0.2500; neighbours 12 Cd at 3.13–3.48 Å, 2 Tm at 3.81 Å
Cd ×4 at 0.5000 0.3249 0.2500; neighbours 8 Cd at 2.97–3.24 Å, 4 Tm at 3.13–3.48 Å
Cd ×8 at 0.7826 0.0930 0.2500; neighbours 7 Cd at 2.97–3.24 Å, 4 Tm at 3.14–3.25 Å
Volume 89.0 Å³ per formula unit, formation energy -111 kJ/mol

---

### NaMg14Ti
Space group Amm2 (No. 38), 32 atoms in the conventional cell
Cell: a = 10.171 Å, b = 6.516 Å, c = 10.974 Å
Na ×2 at 0.0000 0.0000 0.8346; neighbours 10 Mg at 3.14–3.21 Å, 2 Ti at 3.26 Å
Mg ×2 at 0.5000 0.5000 0.8350; neighbours 12 Mg at 3.14–3.26 Å
Mg ×2 at 0.5000 0.0000 0.8346; neighbours 12 Mg at 3.16–3.26 Å
Mg ×4 at 0.0000 0.2531 0.5836; neighbours 8 Mg at 3.09–3.30 Å, 2 Ti at 3.14–3.24 Å, 2 Na at 3.17–3.21 Å
Mg ×4 at 0.5000 0.2527 0.5846; neighbours 12 Mg at 3.14–3.29 Å
Mg ×8 at 0.2472 0.2435 0.4137; neighbours 1 Ti at 3.08 Å, 10 Mg at 3.11–3.34 Å, 1 Na at 3.14 Å
Mg ×4 at 0.2424 0.5000 0.6702; neighbours 1 Ti at 3.09 Å, 11 Mg at 3.09–3.27 Å
Mg ×4 at 0.2509 0.0000 0.6626; neighbours 11 Mg at 3.14–3.26 Å, 1 Na at 3.17 Å
Ti ×2 at 0.0000 0.5000 0.8398; neighbours 10 Mg at 3.08–3.24 Å, 2 Na at 3.26 Å
Volume 363.6 Å³ per formula unit, formation energy 139 kJ/mol